Relaxed crystal structures (calculated, from a machine-learned potential, ±0.05 eV/atom)

### K2FeH8S2O12
Space group P2_1/c (No. 14), 100 atoms in the conventional cell
Cell: a = 9.855 Å, b = 9.459 Å, c = 11.770 Å, β = 94.75 °
K ×4 at 0.7623 0.2693 0.8293
K ×4 at 0.7379 0.7423 0.8302
Fe ×2 at 0.0000 0.0000 0.0000
Fe ×2 at 0.5000 0.5000 0.0000
H ×4 at 0.6032 0.2577 0.0771
H ×4 at 0.7266 0.3584 0.0761
H ×4 at 0.3873 0.2521 0.9195
H ×4 at 0.2690 0.3620 0.9094
H ×4 at 0.9744 0.2798 0.0593
H ×4 at 0.0518 0.2772 0.9459
H ×4 at 0.2689 0.0105 0.9251
H ×4 at 0.2736 0.9813 0.0550
S ×4 at 0.0459 0.5070 0.7932
S ×4 at 0.4819 0.9924 0.7868
O ×4 at 0.8835 0.3739 0.1446
O ×4 at 0.1091 0.3717 0.8338
O ×4 at 0.3991 0.0880 0.8524
O ×4 at 0.4571 0.8445 0.8172
O ×4 at 0.9318 0.0241 0.8283
O ×4 at 0.9017 0.5083 0.8118
O ×4 at 0.5637 0.5125 0.8357
O ×4 at 0.6274 0.0243 0.8077
O ×4 at 0.6413 0.3329 0.0323
O ×4 at 0.3539 0.3379 0.9542
O ×4 at 0.0281 0.2204 0.0109
O ×4 at 0.2135 0.9776 0.9850
Volume 273.4 Å³ per formula unit, formation energy -1.546 eV/atom

### Ce5Sn4
Space group Pnma (No. 62), 36 atoms in the conventional cell
Cell: a = 8.269 Å, b = 15.971 Å, c = 8.447 Å
Ce ×8 at 0.1388 0.6210 0.3351
Ce ×8 at 0.0099 0.0961 0.1821
Ce ×4 at 0.3108 0.7500 0.0019
Sn ×8 at 0.7985 0.9583 0.4639
Sn ×4 at 0.9395 0.7500 0.1090
Sn ×4 at 0.1882 0.7500 0.6412
Volume 278.9 Å³ per formula unit, formation energy -0.882 eV/atom

### AgH6C2N5O4
Space group P2_1/c (No. 14), 72 atoms in the conventional cell
Cell: a = 8.869 Å, b = 8.225 Å, c = 10.915 Å, β = 119.96 °
Ag ×4 at 0.1918 0.4456 0.0557
H ×4 at 0.1037 0.3905 0.7798
H ×4 at 0.4223 0.6634 0.0186
H ×4 at 0.4612 0.7340 0.8866
H ×4 at 0.0906 0.3916 0.2438
H ×4 at 0.2950 0.3383 0.3157
H ×4 at 0.2428 0.5273 0.3149
C ×4 at 0.2641 0.5443 0.6861
C ×4 at 0.2801 0.5529 0.8281
N ×4 at 0.3750 0.4454 0.6680
N ×4 at 0.1383 0.6389 0.5794
N ×4 at 0.1872 0.4614 0.8618
N ×4 at 0.3970 0.6578 0.9175
N ×4 at 0.2074 0.4246 0.2552
O ×4 at 0.4695 0.3505 0.7696
O ×4 at 0.3863 0.4456 0.5594
O ×4 at 0.0496 0.7234 0.6158
O ×4 at 0.1121 0.6392 0.4569
Volume 172.5 Å³ per formula unit, formation energy -0.145 eV/atom

### ZnH2O2
Space group P2_12_12_1 (No. 19), 20 atoms in the conventional cell
Cell: a = 5.212 Å, b = 5.866 Å, c = 5.887 Å
Zn ×4 at 0.6253 0.3874 0.5915
H ×4 at 0.6950 0.7907 0.4291
H ×4 at 0.1528 0.3819 0.7238
O ×4 at 0.6931 0.6338 0.3769
O ×4 at 0.2499 0.3788 0.5834
Volume 45.0 Å³ per formula unit, formation energy -1.380 eV/atom